## Crystal structure (calculated, from a machine-learned potential, ±0.03 eV/atom)

### Li2Fe3Ti2O10
Space group P-1 (No. 2), 17 atoms in the conventional cell
Cell: a = 5.034 Å, b = 5.125 Å, c = 7.670 Å, α = 75.36 °, β = 75.81 °, γ = 75.85 °
Li ×2 at 0.5578 0.7930 0.3909
Ti ×2 at 0.0064 0.8643 0.6843
Fe ×1 at 0.5000 0.0000 0.0000
Fe ×2 at 0.9504 0.3093 0.8988
O ×2 at 0.2152 0.9476 0.8603
O ×2 at 0.7703 0.9423 0.5129
O ×2 at 0.7760 0.6840 0.9412
O ×2 at 0.3025 0.8119 0.2058
O ×2 at 0.1603 0.5127 0.6810
Volume 182.1 Å³ per formula unit, formation energy -2.248 eV/atom